Relaxed crystal structures (computed, from a machine-learned potential, ±3 kJ/mol per atom)

### Li8V3P8O29
Space group C2/c (No. 15), 192 atoms in the conventional cell
Cell: a = 16.801 Å, b = 9.697 Å, c = 13.596 Å, β = 90.19 °
Li ×8 at 0.1140 0.7941 0.4372; neighbours 4 O at 1.89–2.08 Å
Li ×8 at 0.0463 0.2723 0.4405; neighbours 4 O at 1.90–2.22 Å
Li ×8 at 0.1656 0.4987 0.6193; neighbours 4 O at 1.82–2.08 Å
Li ×8 at 0.3416 0.5678 0.9381; neighbours 4 O at 1.91–2.14 Å
V ×8 at 0.2151 0.2142 0.7495; neighbours 6 O at 1.96–2.02 Å
V ×4 at 0.5000 0.0700 0.7500; neighbours 6 O at 1.85–1.99 Å
P ×8 at 0.0438 0.7216 0.1561; neighbours 4 O at 1.49–1.59 Å
P ×8 at 0.1167 0.7916 0.6555; neighbours 4 O at 1.49–1.59 Å
P ×8 at 0.1646 0.5002 0.8773; neighbours 4 O at 1.49–1.60 Å
P ×8 at 0.1625 0.0732 0.3431; neighbours 4 O at 1.49–1.59 Å
O ×8 at 0.0044 0.7496 0.4335; neighbours 1 P at 1.49 Å, 2 Li at 1.89–1.93 Å
O ×8 at 0.0386 0.7109 0.6556; neighbours 1 P at 1.53 Å, 1 Li at 1.94 Å, 1 V at 1.99 Å
O ×8 at 0.1250 0.8675 0.9328; neighbours 1 P at 1.49 Å, 2 Li at 1.90–1.94 Å
O ×8 at 0.1235 0.7941 0.1543; neighbours 1 P at 1.51 Å, 1 Li at 1.93 Å, 1 V at 2.01 Å
O ×8 at 0.0566 0.5666 0.1736; neighbours 1 P at 1.54 Å, 1 V at 1.93 Å, 1 Li at 2.08 Å
O ×8 at 0.0897 0.5770 0.8296; neighbours 1 P at 1.60 Å, 1 V at 1.85 Å, 1 Li at 2.22 Å
O ×8 at 0.1626 0.6499 0.3413; neighbours 1 P at 1.54 Å, 1 V at 2.02 Å, 1 Li at 2.08 Å
O ×8 at 0.1855 0.6920 0.6709; neighbours 1 P at 1.52 Å, 1 V at 2.00 Å, 1 Li at 2.03 Å
O ×8 at 0.1554 0.5107 0.9859; neighbours 1 P at 1.49 Å, 1 Li at 1.82 Å
O ×8 at 0.2530 0.6259 0.1747; neighbours 1 P at 1.53 Å, 1 V at 1.96 Å, 1 Li at 2.04 Å
O ×8 at 0.2408 0.5730 0.8414; neighbours 1 P at 1.54 Å, 1 V at 1.99 Å, 1 Li at 2.14 Å
O ×8 at 0.1100 0.1121 0.2497; neighbours 2 P at 1.59 Å
O ×8 at 0.1249 0.1204 0.0663; neighbours 1 P at 1.49 Å, 2 Li at 1.91–1.95 Å
O ×8 at 0.1636 0.0834 0.8438; neighbours 1 P at 1.52 Å, 1 Li at 1.93 Å, 1 V at 2.00 Å
O ×4 at 0.5000 0.2819 0.2500; neighbours 2 P at 1.59 Å
Volume 553.7 Å³ per formula unit, formation energy -12143 kJ/mol

---

### BaC4O4F6
Space group R-3 (No. 148), 270 atoms in the conventional cell
Cell: a = 20.953 Å, c = 10.505 Å
Ba ×18 at 0.5930 0.9769 0.4606; neighbours 8 O at 2.65–2.99 Å, 2 F at 3.03–3.32 Å
C ×18 at 0.5665 0.0925 0.3014; neighbours 2 O at 1.24 Å, 1 C at 1.55 Å
C ×18 at 0.2218 0.4796 0.5491; neighbours 3 F at 1.32–1.35 Å, 1 C at 1.55 Å
C ×18 at 0.6198 0.0576 0.8021; neighbours 2 O at 1.24 Å, 1 C at 1.55 Å
C ×18 at 0.5800 0.1030 0.8040; neighbours 3 F at 1.33–1.35 Å, 1 C at 1.55 Å
O ×18 at 0.6067 0.0696 0.2575; neighbours 1 C at 1.25 Å, 2 Ba at 2.65–2.80 Å
O ×18 at 0.2004 0.4085 0.7389; neighbours 1 C at 1.24 Å, 2 Ba at 2.71–2.95 Å
O ×18 at 0.6190 0.0265 0.7006; neighbours 1 C at 1.25 Å, 2 Ba at 2.68–2.86 Å
O ×18 at 0.6487 0.0556 0.9042; neighbours 1 C at 1.24 Å, 2 Ba at 2.67–2.99 Å
F ×18 at 0.6047 0.1740 0.1235; neighbours 1 C at 1.32 Å
F ×18 at 0.1547 0.4435 0.4943; neighbours 1 C at 1.35 Å, 1 Ba at 3.32 Å
F ×18 at 0.2251 0.5350 0.6157; neighbours 1 C at 1.33 Å
F ×18 at 0.2153 0.4339 0.0243; neighbours 1 C at 1.35 Å, 1 Ba at 3.03 Å
F ×18 at 0.1933 0.4097 0.2245; neighbours 1 C at 1.33 Å
F ×18 at 0.6266 0.1732 0.8305; neighbours 1 C at 1.33 Å
Volume 221.9 Å³ per formula unit, formation energy -2752 kJ/mol

---

### NaFe2Mo3O12
Space group P-1 (No. 2), 36 atoms in the conventional cell
Cell: a = 6.902 Å, b = 6.921 Å, c = 10.939 Å, α = 80.72 °, β = 83.37 °, γ = 80.35 °
Na ×2 at 0.1369 0.4041 0.1977; neighbours 5 O at 2.27–2.68 Å
Fe ×2 at 0.8173 0.1728 0.5066; neighbours 6 O at 2.03–2.10 Å
Fe ×2 at 0.7750 0.7729 0.1084; neighbours 6 O at 1.99–2.03 Å
Mo ×2 at 0.2771 0.2963 0.5454; neighbours 4 O at 1.74–1.80 Å
Mo ×2 at 0.2910 0.7159 0.8146; neighbours 4 O at 1.72–1.80 Å
Mo ×2 at 0.2408 0.8989 0.1466; neighbours 4 O at 1.73–1.80 Å
O ×2 at 0.2073 0.5350 0.4661; neighbours 1 Mo at 1.76 Å, 1 Fe at 2.07 Å
O ×2 at 0.8757 0.8691 0.4918; neighbours 1 Mo at 1.80 Å, 2 Fe at 2.09 Å
O ×2 at 0.4788 0.7915 0.4999; neighbours 1 Mo at 1.74 Å, 1 Fe at 2.03 Å
O ×2 at 0.8201 0.8482 0.9239; neighbours 1 Mo at 1.80 Å, 1 Fe at 2.00 Å, 1 Na at 2.32 Å
O ×2 at 0.5379 0.6545 0.7698; neighbours 1 Mo at 1.72 Å, 1 Na at 2.27 Å
O ×2 at 0.2525 0.3013 0.7079; neighbours 1 Mo at 1.77 Å, 1 Fe at 1.99 Å
O ×2 at 0.1517 0.7620 0.6842; neighbours 1 Mo at 1.77 Å, 1 Fe at 2.06 Å, 1 Na at 2.58 Å
O ×2 at 0.5158 0.2052 0.8984; neighbours 1 Mo at 1.76 Å, 1 Fe at 2.00 Å
O ×2 at 0.8008 0.4884 0.0868; neighbours 1 Mo at 1.79 Å, 1 Fe at 2.00 Å, 1 Na at 2.68 Å
O ×2 at 0.7738 0.0909 0.6955; neighbours 1 Mo at 1.73 Å, 1 Fe at 2.05 Å
O ×2 at 0.2545 0.9347 0.8883; neighbours 1 Mo at 1.80 Å, 1 Fe at 2.01 Å
O ×2 at 0.0689 0.7430 0.1263; neighbours 1 Mo at 1.79 Å, 1 Fe at 2.03 Å, 1 Na at 2.34 Å
Volume 253.1 Å³ per formula unit, formation energy -3363 kJ/mol

---

### MgNi8Ti8O24
Space group P1 (No. 1), 41 atoms in the conventional cell
Cell: a = 5.485 Å, b = 8.937 Å, c = 9.025 Å, α = 68.29 °, β = 84.03 °, γ = 84.34 °
Mg ×1 at 0.7058 0.6848 0.6922; neighbours 6 O at 1.98–2.23 Å
Ti ×1 at 0.6932 0.1762 0.1799; neighbours 6 O at 1.84–2.10 Å
Ti ×1 at 0.7887 0.0737 0.5855; neighbours 6 O at 1.83–2.11 Å
Ti ×1 at 0.7826 0.5901 0.0717; neighbours 6 O at 1.85–2.10 Å
Ti ×1 at 0.3109 0.5711 0.6033; neighbours 6 O at 1.94–2.07 Å, 1 Ni at 2.31 Å, 1 Ti at 2.88 Å
Ti ×1 at 0.6504 0.4186 0.4233; neighbours 6 O at 1.94–2.03 Å, 2 Ni at 2.37–2.66 Å
Ti ×1 at 0.2017 0.4227 0.9437; neighbours 6 O at 1.86–2.12 Å, 1 Ti at 2.88 Å
Ti ×1 at 0.2079 0.9232 0.4236; neighbours 6 O at 1.85–2.22 Å
Ti ×1 at 0.6687 0.9427 0.9334; neighbours 6 O at 1.88–2.12 Å
Ni ×1 at 0.2805 0.0731 0.0857; neighbours 6 O at 1.99–2.15 Å
Ni ×1 at 0.1850 0.6847 0.1738; neighbours 6 O at 1.98–2.28 Å
Ni ×1 at 0.1887 0.1720 0.6871; neighbours 6 O at 1.99–2.20 Å
Ni ×1 at 0.2704 0.3218 0.3302; neighbours 6 O at 1.98–2.19 Å, 1 Ti at 2.66 Å
Ni ×1 at 0.9855 0.5282 0.4844; neighbours 5 O at 1.95–2.14 Å, 2 Ti at 2.31–2.37 Å
Ni ×1 at 0.7954 0.3285 0.8356; neighbours 6 O at 2.04–2.13 Å
Ni ×1 at 0.7867 0.8309 0.3293; neighbours 6 O at 2.00–2.26 Å
Ni ×1 at 0.2780 0.8320 0.8305; neighbours 6 O at 2.04–2.16 Å
O ×1 at 0.6405 0.3777 0.2212; neighbours 3 Ti at 1.96–2.05 Å, 1 Ni at 2.18 Å
O ×1 at 0.8316 0.0407 0.3822; neighbours 3 Ti at 1.95–2.22 Å, 1 Ni at 2.14 Å
O ×1 at 0.9771 0.2253 0.0479; neighbours 2 Ti at 1.84–2.12 Å, 2 Ni at 2.02–2.10 Å
O ×1 at 0.9656 0.2914 0.4806; neighbours 2 Ti at 1.98–2.11 Å, 3 Ni at 2.01–2.20 Å
O ×1 at 0.1334 0.4773 0.1268; neighbours 2 Ti at 1.88–2.10 Å, 2 Ni at 2.02–2.10 Å
O ×1 at 0.1669 0.3744 0.7476; neighbours 2 Ti at 1.94–2.00 Å, 2 Ni at 2.06–2.13 Å
O ×1 at 0.1383 0.8730 0.2413; neighbours 1 Ti at 1.94 Å, 3 Ni at 1.98–2.02 Å
O ×1 at 0.3421 0.1172 0.2922; neighbours 2 Ti at 1.87–2.10 Å, 2 Ni at 1.98–2.11 Å
O ×1 at 0.3401 0.0263 0.8851; neighbours 1 Ti at 1.91 Å, 3 Ni at 1.99–2.04 Å
O ×1 at 0.3227 0.5306 0.3924; neighbours 3 Ni at 1.95–2.19 Å, 2 Ti at 1.96–2.06 Å
O ×1 at 0.4950 0.2173 0.5338; neighbours 2 Ti at 1.94 Å, 2 Ni at 2.03–2.18 Å
O ×1 at 0.4974 0.7237 0.0307; neighbours 2 Ti at 1.85–2.10 Å, 2 Ni at 2.01–2.14 Å
O ×1 at 0.4850 0.2857 0.9896; neighbours 2 Ti at 1.86–2.04 Å, 2 Ni at 2.05–2.15 Å
O ×1 at 0.4824 0.7835 0.4865; neighbours 2 Ti at 1.85–2.07 Å, 1 Ni at 2.04 Å, 1 Mg at 2.18 Å
O ×1 at 0.6577 0.4770 0.6193; neighbours 2 Ti at 2.00–2.03 Å, 2 Ni at 2.05–2.08 Å, 1 Mg at 2.23 Å
O ×1 at 0.6500 0.9815 0.1255; neighbours 2 Ti at 1.88–2.02 Å, 2 Ni at 2.00–2.12 Å
O ×1 at 0.6431 0.8929 0.7239; neighbours 2 Ti at 1.83–2.12 Å, 1 Mg at 1.98 Å, 1 Ni at 2.16 Å
O ×1 at 0.8282 0.1212 0.7869; neighbours 2 Ti at 1.88–2.05 Å, 2 Ni at 2.04–2.11 Å
O ×1 at 0.7983 0.6186 0.2828; neighbours 2 Ti at 1.96–2.02 Å, 3 Ni at 2.04–2.28 Å
O ×1 at 0.8432 0.5290 0.8937; neighbours 2 Ti at 1.87–2.11 Å, 1 Mg at 2.00 Å, 1 Ni at 2.09 Å
O ×1 at 0.0128 0.7175 0.5431; neighbours 2 Ni at 1.97–2.26 Å, 2 Ti at 1.98–2.09 Å, 1 Mg at 2.02 Å
O ×1 at 0.9607 0.7849 0.9776; neighbours 2 Ti at 1.94–2.00 Å, 2 Ni at 2.05–2.12 Å
O ×1 at 0.1279 0.9751 0.6169; neighbours 2 Ti at 1.96–1.98 Å, 2 Ni at 2.08–2.14 Å
O ×1 at 0.3384 0.6145 0.7984; neighbours 2 Ti at 1.90–1.96 Å, 1 Ni at 2.06 Å, 1 Mg at 2.19 Å
Volume 408.0 Å³ per formula unit, formation energy -9613 kJ/mol